Lowest-energy products of mixtures of solids, 0 K (computed, from a machine-learned potential)

MoCl6 + HfCl4: no products of lower energy found
Lu2O3 + Ta: no products of lower energy found
PBr5 + SiBr4: no products of lower energy found
2 Hg2Cl2 + Zr -> 4 Hg + ZrCl4   -462 ± 17 kJ/mol

---

3 HgCl2 + 2 Nd = 3 Hg + 2 NdCl3   −331 ± 5 kcal/mol
HfBr4 + 2 Ba = Hf + 2 BaBr2   −188 ± 3 kcal/mol
NdBr3 + Th: no products of lower energy found
11 Cs2O + 11 Ta2O5 = 2 Cs3Ta5O14 + 2 Cs8Ta6O19   −924 ± 15 kcal/mol

---

CeI3 + TiI4: no products of lower energy found
SrBr2 + WBr6: no products of lower energy found
MgO + Au: no products of lower energy found

---

ScCl3 + Pd: no products of lower energy found
MoSe2 + 4 Cs -> Mo + 2 Cs2Se   -126 ± 6 kcal/mol
NdN + Li3N: no products of lower energy found
OsO2 + MnO2: no products of lower energy found

---

2 CeS2 + Sn = Ce2S3 + SnS
Formation energies (kcal/mol): CeS2 -146; Sn 0; Ce2S3 -284; SnS -24.
ΔE = 1×(-284) + 1×(-24) − 2×(-146) − 1×(0) = -16 ± 6 kcal/mol

3 IrS2 + 5 Bi = Bi2S3 + 3 BiIrS
Formation energies (kcal/mol): IrS2 -31.8; Bi 0.0; Bi2S3 -34.4; BiIrS -21.3.
ΔE = 1×(-34.4) + 3×(-21.3) − 3×(-31.8) − 5×(0.0) ≈ -3 ± 11 kcal/mol

Cs2S + 3 PtS = Cs2Pt3S4
Formation energies (kcal/mol): Cs2S -86; PtS -19; Cs2Pt3S4 -168.
ΔE = 1×(-168) − 1×(-86) − 3×(-19) = -25 ± 5 kcal/mol

IrCl3 + HfCl4: no products of lower energy found

CeI3 + IrI3: no products of lower energy found

3 TiBr4 + Rh = RhBr3 + 3 TiBr3
Formation energies (kcal/mol): TiBr4 -144.8; Rh 0.0; RhBr3 -48.0; TiBr3 -129.1.
ΔE = 1×(-48.0) + 3×(-129.1) − 3×(-144.8) − 1×(0.0) ≈ -1 ± 7 kcal/mol

SrI2 + Ho: no products of lower energy found

Na2Te + Lu2Te3: no products of lower energy found

PmBr3 + 3 Na = Pm + 3 NaBr
Formation energies (kcal/mol): PmBr3 -190.3; Na 0.0; Pm 0.0; NaBr -84.9.
ΔE = 1×(0.0) + 3×(-84.9) − 1×(-190.3) − 3×(0.0) ≈ -64 ± 3 kcal/mol

SrO + NiO: no products of lower energy found

---

WF6 + 3 Zn = W + 3 ZnF2   -125 ± 5 kcal/mol
PuTe2 + 4 Cs = Pu + 2 Cs2Te   -81 ± 6 kcal/mol
3 HgF2 + 2 Fe = 3 Hg + 2 FeF3   -157 ± 5 kcal/mol
2 HCl + 2 K = H2 + 2 KCl   -152 ± 7 kcal/mol
FeF2 + CeF4 = CeF3 + FeF3   -21 ± 1.3 kcal/mol
PbCl2 + HfCl4: no products of lower energy found